Crystal structures (calculated, ±0.7 kcal/mol per atom)

Na5VO4
Space group Pmmn (No. 59), 20 atoms in the conventional cell, origin choice 2
Cell: a = 7.192 Å, b = 7.371 Å, c = 5.373 Å
Na ×2 at 0.7500 0.2500 0.8152; neighbours 4 O at 2.30–2.35 Å
Na ×8 at 0.0118 0.0565 0.2573; neighbours 4 O at 2.30–2.41 Å
V ×2 at 0.2500 0.2500 0.7801; neighbours 4 O at 1.91–1.93 Å
O ×4 at 0.2500 0.0286 0.9708; neighbours 1 V at 1.93 Å, 5 Na at 2.31–2.35 Å
O ×4 at 0.4759 0.2500 0.5936; neighbours 1 V at 1.91 Å, 5 Na at 2.30–2.41 Å
Volume 142.4 Å³ per formula unit, formation energy −412 kcal/mol

Na5VO4
Space group Pbca (No. 61), 80 atoms in the conventional cell
Cell: a = 10.216 Å, b = 10.589 Å, c = 10.459 Å
Na ×8 at 0.8306 0.3835 0.1060; neighbours 4 O at 2.28–2.47 Å
Na ×8 at 0.1415 0.0991 0.1160; neighbours 4 O at 2.27–2.43 Å
Na ×8 at 0.3979 0.3362 0.1196; neighbours 4 O at 2.30–2.36 Å
Na ×8 at 0.5860 0.1439 0.1230; neighbours 4 O at 2.26–2.34 Å
Na ×8 at 0.8617 0.1179 0.1521; neighbours 4 O at 2.31–2.39 Å
V ×8 at 0.1145 0.3721 0.1461; neighbours 4 O at 1.91–1.94 Å
O ×8 at 0.2289 0.4506 0.0230; neighbours 1 V at 1.93 Å, 5 Na at 2.27–2.39 Å
O ×8 at 0.0029 0.2576 0.0507; neighbours 1 V at 1.94 Å, 5 Na at 2.26–2.32 Å
O ×8 at 0.0008 0.4791 0.2424; neighbours 1 V at 1.91 Å, 5 Na at 2.31–2.47 Å
O ×8 at 0.2226 0.2601 0.2443; neighbours 1 V at 1.92 Å, 5 Na at 2.32–2.36 Å
Volume 141.4 Å³ per formula unit, formation energy −412 kcal/mol

NaVO3
Space group Pnma (No. 62), 20 atoms in the conventional cell
Cell: a = 14.156 Å, b = 3.621 Å, c = 5.263 Å
Na ×4 at 0.3310 0.7500 0.8693; neighbours 6 O at 2.30–2.56 Å
V ×4 at 0.9155 0.2500 0.0834; neighbours 5 O at 1.63–2.00 Å
O ×4 at 0.6868 0.7500 0.4278; neighbours 1 V at 1.66 Å, 3 Na at 2.30–2.41 Å
O ×4 at 0.3939 0.2500 0.1117; neighbours 1 V at 1.63 Å, 2 Na at 2.39 Å
O ×4 at 0.4471 0.7500 0.4967; neighbours 3 V at 1.91–2.00 Å, 1 Na at 2.56 Å
Volume 67.4 Å³ per formula unit, formation energy −277 kcal/mol

Na2VO3
Space group C2/m (No. 12), 24 atoms in the conventional cell
Cell: a = 5.188 Å, b = 9.252 Å, c = 5.578 Å, β = 107.59 °
Na ×4 at 0.0000 0.1586 0.5000; neighbours 6 O at 2.25–2.51 Å
Na ×2 at 0.0000 0.5000 0.5000; neighbours 6 O at 2.19–2.42 Å
Na ×2 at 0.5000 0.5000 0.0000; neighbours 6 O at 2.20–2.29 Å
V ×4 at 0.5000 0.1603 0.0000; neighbours 6 O at 1.86–2.10 Å
O ×4 at 0.8016 0.5000 0.7959; neighbours 2 V at 1.96 Å, 4 Na at 2.19–2.40 Å
O ×8 at 0.7758 0.3154 0.2016; neighbours 2 V at 1.86–2.10 Å, 4 Na at 2.25–2.51 Å
Volume 63.8 Å³ per formula unit, formation energy −312 kcal/mol

Na2V2O5
Space group Cc (No. 9), 36 atoms in the conventional cell
Cell: a = 15.211 Å, b = 5.467 Å, c = 5.296 Å, β = 110.36 °
Na ×4 at 0.1422 0.7779 0.3931; neighbours 8 O at 2.28–2.83 Å
Na ×4 at 0.8579 0.2224 0.6074; neighbours 8 O at 2.28–2.84 Å
V ×4 at 0.0000 0.6810 0.7084; neighbours 4 O at 1.73–1.86 Å
V ×4 at 0.7502 0.7516 0.5111; neighbours 6 O at 1.79–2.06 Å
O ×4 at 0.0000 0.6207 0.3631; neighbours 2 V at 1.84–1.86 Å, 2 Na at 2.28 Å
O ×4 at 0.7615 0.5186 0.2882; neighbours 2 V at 1.79–2.05 Å, 4 Na at 2.43–2.50 Å
O ×4 at 0.2383 0.5152 0.2391; neighbours 2 V at 1.81–2.00 Å, 4 Na at 2.39–2.52 Å
O ×4 at 0.1078 0.8111 0.8845; neighbours 2 V at 1.73–2.06 Å, 3 Na at 2.30–2.83 Å
O ×4 at 0.8921 0.1889 0.1691; neighbours 2 V at 1.73–2.05 Å, 3 Na at 2.31–2.84 Å
Volume 103.2 Å³ per formula unit, formation energy −488 kcal/mol

Na3VO3
Space group C2/c (No. 15), 56 atoms in the conventional cell
Cell: a = 13.285 Å, b = 10.653 Å, c = 6.060 Å, β = 115.28 °
Na ×4 at 0.0000 0.4365 0.2500; neighbours 6 O at 2.33–2.83 Å
Na ×4 at 0.0000 0.7198 0.2500; neighbours 6 O at 2.26–2.95 Å
Na ×8 at 0.5884 0.5861 0.0500; neighbours 4 O at 2.29–2.42 Å
Na ×8 at 0.7970 0.4332 0.4285; neighbours 4 O at 2.28–2.36 Å
V ×8 at 0.8284 0.2548 0.9116; neighbours 4 O at 1.86–1.97 Å, 1 V at 2.72 Å
O ×8 at 0.8347 0.2656 0.2361; neighbours 2 V at 1.94–1.97 Å, 4 Na at 2.29–2.95 Å
O ×8 at 0.8831 0.5981 0.3397; neighbours 1 V at 1.86 Å, 5 Na at 2.26–2.53 Å
O ×8 at 0.8903 0.8812 0.3201; neighbours 1 V at 1.86 Å, 5 Na at 2.30–2.42 Å
Volume 96.9 Å³ per formula unit, formation energy −309 kcal/mol